## Crystal structure (computed, ±0.03 eV per atom)

### Na4Ca2Y2SiS5O24
Space group P1 (No. 1), 114 atoms in the conventional cell
Cell: a = 8.961 Å, b = 9.006 Å, c = 22.638 Å, α = 89.70 °, β = 89.94 °, γ = 61.46 °
Na: neighbours 5 to 8 O at 2.20–2.98 Å
Ca: neighbours 6 to 7 O at 2.19–3.11 Å
Y: neighbours 6 to 8 O at 2.06–2.93 Å
Si: neighbours 4 O at 1.60–1.65 Å
S: neighbours 4 O at 1.44–1.51 Å
O: neighbours 0 to 1 S at 1.44–1.51 Å, 0 to 2 Na at 2.20–2.98 Å, 0 to 2 Ca at 2.19–3.11 Å, 0 to 2 Y at 2.06–2.93 Å, 0 to 1 Si at 1.60–1.65 Å
Volume 534.9 Å³ per formula unit, formation energy -94.50 eV per formula unit

---

## Crystal structure (±0.03 eV/atom)

### Na14Ca4Y4Si5S7O48
Space group P1 (No. 1), 246 atoms in the conventional cell
Cell: a = 9.113 Å, b = 16.056 Å, c = 21.972 Å, α = 89.57 °, β = 89.97 °, γ = 89.77 °
Na: neighbours 4 to 9 O at 2.14–3.05 Å
Ca: neighbours 6 to 9 O at 2.20–3.13 Å
Y: neighbours 6 to 8 O at 2.09–3.08 Å
Si: neighbours 4 O at 1.60–1.68 Å
S: neighbours 4 O at 1.45–1.50 Å
O: neighbours 0 to 1 Si at 1.60–1.68 Å, 0 to 4 Na at 2.14–3.05 Å, 0 to 2 Ca at 2.20–3.13 Å, 0 to 1 S at 1.45–1.50 Å, 0 to 2 Y at 2.09–3.08 Å
Volume 1071.5 Å³ per formula unit, formation energy -2.615 eV/atom